Relaxed crystal structures (computed, ±0.05 eV per atom)

### MgEr3
Space group P6_3/mmc (No. 194), 8 atoms in the conventional cell
Cell: a = 6.874 Å, c = 5.518 Å
Er ×6 at 0.3368 0.1684 0.7500; neighbours 4 Mg at 3.39–3.44 Å, 8 Er at 3.40–3.47 Å
Mg ×2 at 0.3333 0.6667 0.7500; neighbours 12 Er at 3.39–3.44 Å
Volume 112.9 Å³ per formula unit, formation energy -0.01 eV per formula unit
Same arrangement of atoms: Sm3Gd, Lu3Sc, Tm3Sc, CsRb3

---

### MgEr2
Space group I4/mmm (No. 139), 6 atoms in the conventional cell
Cell: a = 3.599 Å, c = 12.801 Å
Er ×4 at 0.0000 0.0000 0.3415; neighbours 4 Mg at 3.25 Å, 9 Er at 3.46–4.06 Å
Mg ×2 at 0.0000 0.0000 0.0000; neighbours 8 Er at 3.25 Å
Volume 82.9 Å³ per formula unit, formation energy -0.15 eV per formula unit
Same arrangement of atoms: MgYb2, MgTb2, MgPm2, Hf2Zn

---

### Mg24Er5
Space group I-43m (No. 217), 58 atoms in the conventional cell
Cell: a = 11.179 Å
Er ×8 at 0.1863 0.1863 0.1863; neighbours 15 Mg at 3.21–3.63 Å, 1 Er at 3.61 Å
Er ×2 at 0.0000 0.0000 0.0000; neighbours 12 Mg at 3.44 Å, 4 Er at 3.61 Å
Mg ×24 at 0.2195 0.4099 0.4099; neighbours 8 Mg at 2.85–3.40 Å, 4 Er at 3.44–3.55 Å
Mg ×24 at 0.9672 0.3557 0.3557; neighbours 11 Mg at 2.95–3.40 Å, 2 Er at 3.21–3.63 Å
Volume 698.5 Å³ per formula unit, formation energy -1.52 eV per formula unit
Same arrangement of atoms: Mg24Dy5, Mg24Tb5, Mg24Lu5, Ti5Re24

---

### Mg2Er
Space group P6_3/mmc (No. 194), 12 atoms in the conventional cell
Cell: a = 5.991 Å, c = 9.707 Å
Er ×4 at 0.3333 0.6667 0.4368; neighbours 12 Mg at 3.48–3.51 Å, 4 Er at 3.63–3.67 Å
Mg ×6 at 0.1709 0.3419 0.7500; neighbours 6 Mg at 2.92–3.07 Å, 6 Er at 3.48–3.50 Å
Mg ×2 at 0.0000 0.0000 0.0000; neighbours 6 Mg at 3.01 Å, 6 Er at 3.51 Å
Volume 75.4 Å³ per formula unit, formation energy -0.26 eV per formula unit
Same arrangement of atoms: CaZn2, SmRu2, TmTc2, HoFe2